Relaxed crystal structure (computed, ±1.2 kcal/mol per atom)

### CaIn
Space group I4/mmm (No. 139), 16 atoms in the conventional cell
Cell: a = 7.341 Å, c = 8.280 Å
Ca ×4 at 0.5000 0.0000 0.7500; neighbours 8 In at 3.33 Å, 6 Ca at 3.69–4.14 Å
Ca ×4 at 0.5000 0.5000 0.2097; neighbours 8 In at 3.31–3.39 Å, 5 Ca at 3.47–3.69 Å
In ×8 at 0.7805 0.7805 0.0000; neighbours 2 In at 3.22 Å, 8 Ca at 3.31–3.39 Å
Volume 55.8 Å³ per formula unit, formation energy -23 kcal/mol